# Polymorphs of Ce3InC (calculated, ±3 kJ/mol)

A) Pm-3m, 131.4 Å³ per formula unit, relative energy 0.0 kJ/mol
   Ce: 2 C at 2.54 Å, 14 Ce at 3.59–5.08 Å, 4 In at 3.59 Å
   In: 12 Ce at 3.59 Å
   C: 6 Ce at 2.54 Å
B) Cm, 248.2 Å³ per formula unit, relative energy 488.8 kJ/mol
   Ce: 1 C at 2.28 Å, 2 In at 3.15–3.23 Å, 7 Ce at 3.90–5.07 Å
   Ce: 1 C at 2.28 Å, 2 In at 3.14–3.23 Å, 8 Ce at 3.91–5.07 Å
   In: 1 C at 2.54 Å, 6 Ce at 3.14–3.23 Å
   C: 3 Ce at 2.28 Å, 1 In at 2.54 Å

---

# Polymorphs of Ce3Sn

1) R-3m, 119.6 Å³ per formula unit, energy above the lowest 106.9 kJ/mol
   Ce: 3 Sn at 3.33 Å, 12 Ce at 3.53–5.00 Å
   Ce: 18 Ce at 3.53–5.00 Å
   Sn: 6 Ce at 3.33 Å

2) Pm-3m, 115.6 Å³ per formula unit, energy above the lowest 0.0 kJ/mol
   Ce: 14 Ce at 3.44–4.87 Å, 4 Sn at 3.44 Å
   Sn: 12 Ce at 3.44 Å

---

# Polymorphs of Ce3ZrO8 (±8 kJ/mol)

A) P4/mmm, 149.7 Å³ per formula unit, relative energy 9.8 kJ/mol; a = 3.750 Å, c = 10.649 Å
   Ce (0.000, 0.000, 0.256): 8 O at 2.32 Å
   Ce (0.500, 0.500, 0.000): 8 O at 2.32 Å
   Zr (0.500, 0.500, 0.500): 8 O at 2.25 Å
   O (0.500, 0.000, 0.384): 2 Zr at 2.25 Å, 2 Ce at 2.32 Å
   O (0.500, 0.000, 0.872): 4 Ce at 2.32 Å

B) C2/c, 151.6 Å³ per formula unit, relative energy 0.0 kJ/mol; a = 10.618 Å, b = 10.690 Å, c = 5.341 Å, β = 90.5 °
   Ce (0.245, 0.376, 0.743): 8 O at 2.28–2.40 Å
   Ce (0.000, 0.126, 0.750): 8 O at 2.22–2.45 Å
   Zr (0.000, 0.371, 0.250): 8 O at 2.08–2.53 Å
   O (0.120, 0.487, 0.457): 2 Zr at 2.08–2.53 Å, 2 Ce at 2.29–2.34 Å
   O (0.124, 0.243, 0.512): 3 Ce at 2.22–2.33 Å, 1 Zr at 2.35 Å
   O (0.122, 0.265, 0.025): 1 Zr at 2.11 Å, 3 Ce at 2.33–2.45 Å
   O (0.372, 0.508, 0.506): 4 Ce at 2.26–2.41 Å

---

# Polymorphs of Ce4Ge7 (±7 kJ/mol)

a) C222_1, 247.4 Å³ per formula unit, relative energy 0.0 kJ/mol
   Ce: 10 to 11 Ge at 3.03–3.70 Å, 8 Ce at 3.97–4.40 Å
   Ge: 2 to 3 Ge at 2.48–2.72 Å, 6 Ce at 3.03–3.70 Å

b) Pmm2, 253.1 Å³ per formula unit, relative energy 99.9 kJ/mol
   Ce: 8 to 12 Ge at 3.00–3.49 Å, 8 Ce at 4.11–4.42 Å
   Ge: 1 to 3 Ge at 2.45–2.56 Å, 6 Ce at 3.00–3.49 Å

---

# Polymorphs of Ce4N2Se3 (±1.4 kcal/mol)

1) Pnma, 213.8 Å³ per formula unit, energy above the lowest 1.3 kcal/mol; a = 6.983 Å, b = 11.326 Å, c = 10.816 Å
   Ce (0.104, 0.250, 0.333): 2 N at 2.31 Å, 4 Se at 3.05–3.09 Å
   Ce (0.209, 0.250, 0.969): 2 N at 2.31 Å, 6 Se at 2.94–4.05 Å
   Ce (0.160, 0.053, 0.616): 2 N at 2.28–2.36 Å, 5 Se at 3.16–3.36 Å
   Se (0.421, 0.250, 0.734): 6 Ce at 2.94–3.22 Å
   Se (0.061, 0.919, 0.865): 7 Ce at 3.05–4.05 Å
   N (0.055, 0.879, 0.536): 4 Ce at 2.28–2.36 Å

2) C2/c, 215.1 Å³ per formula unit, energy above the lowest 0.0 kcal/mol; a = 13.098 Å, b = 10.153 Å, c = 6.469 Å, β = 90.1 °
   Ce (0.375, 0.182, 0.031): 2 N at 2.33–2.35 Å, 5 Se at 3.12–3.31 Å
   Ce (0.835, 0.079, 0.073): 2 N at 2.32–2.37 Å, 4 Se at 3.01–3.04 Å
   Se (0.500, 0.403, 0.250): 6 Ce at 3.01–3.12 Å
   Se (0.385, 0.870, 0.036): 6 Ce at 3.02–3.31 Å
   N (0.205, 0.125, 0.085): 4 Ce at 2.32–2.37 Å

---

# Polymorphs of Ce4SnO10 (±7 meV/atom)

A) Immm, 189.1 Å³ per formula unit, relative energy 18 meV/atom; a = 3.774 Å, b = 5.328 Å, c = 18.814 Å
   Ce (0.000, 0.500, 0.597): 8 O at 2.31–2.33 Å
   Ce (0.500, 0.000, 0.698): 8 O at 2.31–2.35 Å
   Sn (0.500, 0.000, 0.500): 8 O at 2.19–2.26 Å
   O (0.500, 0.249, 0.801): 4 Ce at 2.31–2.35 Å
   O (0.000, 0.743, 0.906): 1 Sn at 2.19 Å, 3 Ce at 2.33 Å
   O (0.500, 0.266, 0.000): 2 Sn at 2.26 Å, 2 Ce at 2.31 Å

B) R-3m, 188.9 Å³ per formula unit, relative energy 0 meV/atom; a = 3.776 Å, c = 45.895 Å
   Ce (0.667, 0.333, 0.730): 8 O at 2.31–2.37 Å
   Ce (0.000, 0.000, 0.799): 8 O at 2.32–2.36 Å
   Sn (0.000, 0.000, 0.000): 8 O at 2.11–2.27 Å
   O (0.000, 0.000, 0.954): 1 Sn at 2.11 Å, 3 Ce at 2.33 Å
   O (0.333, 0.667, 0.816): 4 Ce at 2.32–2.36 Å
   O (0.667, 0.333, 0.885): 4 Ce at 2.32–2.37 Å
   O (0.667, 0.333, 0.680): 3 Sn at 2.27 Å, 1 Ce at 2.31 Å
   O (0.000, 0.000, 0.748): 4 Ce at 2.32–2.36 Å